# Crystal structures (computed, ±5 kJ/mol per atom)

### MoWTeSe3
Space group P3m1 (No. 156), 12 atoms in the conventional cell
Cell: a = 3.331 Å, c = 35.271 Å
Te ×1 at 0.3333 0.6667 0.0416; neighbours 3 Mo at 2.68 Å
Te ×1 at 0.3333 0.6667 0.1478; neighbours 3 Mo at 2.69 Å
Mo ×1 at 0.0000 0.0000 0.0946; neighbours 6 Te at 2.68 Å, 6 Mo at 3.33 Å
Mo ×1 at 0.3333 0.6667 0.2870; neighbours 6 Se at 2.53 Å
W ×1 at 0.0000 0.0000 0.4692; neighbours 6 Se at 2.54 Å
W ×1 at 0.3333 0.6667 0.6521; neighbours 6 Se at 2.53 Å
Se ×1 at 0.0000 0.0000 0.3337; neighbours 3 Mo at 2.53 Å
Se ×1 at 0.0000 0.0000 0.6989; neighbours 3 W at 2.53 Å
Se ×1 at 0.3333 0.6667 0.4223; neighbours 3 W at 2.54 Å
Se ×1 at 0.3333 0.6667 0.5160; neighbours 3 W at 2.54 Å
Se ×1 at 0.0000 0.0000 0.2403; neighbours 3 Mo at 2.53 Å
Se ×1 at 0.0000 0.0000 0.6052; neighbours 3 W at 2.54 Å
Volume 169.5 Å³ per formula unit, formation energy -318 kJ/mol

### PbGe3Se4
Space group Pm (No. 6), 8 atoms in the conventional cell
Cell: a = 4.474 Å, b = 3.891 Å, c = 11.029 Å, β = 90.02 °
Ge ×1 at 0.1292 0.0000 0.8843; neighbours 3 Se at 2.59–2.63 Å
Ge ×1 at 0.6230 0.5000 0.6317; neighbours 3 Se at 2.51–2.57 Å
Ge ×1 at 0.8783 0.5000 0.1157; neighbours 3 Se at 2.53–2.58 Å
Pb ×1 at 0.4078 0.0000 0.3887; neighbours 6 Se at 2.83–3.44 Å
Se ×1 at 0.4999 0.0000 0.1313; neighbours 2 Ge at 2.58 Å, 1 Pb at 2.87 Å
Se ×1 at 0.9960 0.0000 0.6522; neighbours 3 Ge at 2.57–2.63 Å, 1 Pb at 3.44 Å
Se ×1 at 0.5034 0.5000 0.8536; neighbours 3 Ge at 2.51–2.59 Å
Se ×1 at 0.9624 0.5000 0.3425; neighbours 1 Ge at 2.53 Å, 4 Pb at 2.83–3.19 Å
Volume 192.0 Å³ per formula unit, formation energy -223 kJ/mol

### KC4P4O8
Space group P1 (No. 1), 34 atoms in the conventional cell
Cell: a = 8.331 Å, b = 8.332 Å, c = 16.378 Å, α = 104.57 °, β = 104.50 °, γ = 90.02 °
K ×1 at 0.0006 0.9987 0.0001; neighbours 4 O at 2.59 Å
K ×1 at 0.7468 0.2515 0.5001; neighbours 4 O at 2.60 Å
P ×1 at 0.8480 0.0315 0.6952; neighbours 1 O at 1.47 Å, 2 C at 1.74 Å, 1 P at 2.18 Å
P ×1 at 0.8480 0.6645 0.6953; neighbours 1 O at 1.47 Å, 2 C at 1.74 Å, 1 P at 2.18 Å
P ×1 at 0.7570 0.0936 0.1892; neighbours 1 O at 1.47 Å, 2 C at 1.72 Å, 1 P at 2.18 Å
P ×1 at 0.9071 0.5686 0.8109; neighbours 1 O at 1.47 Å, 2 C at 1.72 Å, 1 P at 2.18 Å
P ×1 at 0.9071 0.2418 0.8109; neighbours 1 O at 1.47 Å, 2 C at 1.72 Å, 1 P at 2.18 Å
P ×1 at 0.4302 0.0937 0.1892; neighbours 1 O at 1.47 Å, 2 C at 1.72 Å, 1 P at 2.18 Å
P ×1 at 0.9670 0.1525 0.3049; neighbours 1 O at 1.47 Å, 2 C at 1.74 Å, 1 P at 2.18 Å
P ×1 at 0.3342 0.1526 0.3050; neighbours 1 O at 1.47 Å, 2 C at 1.74 Å, 1 P at 2.18 Å
C ×1 at 0.6091 0.9968 0.2209; neighbours 2 P at 1.72 Å
C ×1 at 0.6088 0.2222 0.2200; neighbours 2 P at 1.72 Å
C ×1 at 0.7734 0.8609 0.7214; neighbours 1 C at 1.47 Å, 2 P at 1.74 Å
C ×1 at 0.1382 0.0517 0.2798; neighbours 1 C at 1.47 Å, 2 P at 1.74 Å
C ×1 at 0.1379 0.2274 0.2790; neighbours 1 C at 1.47 Å, 2 P at 1.74 Å
C ×1 at 0.9489 0.8604 0.7203; neighbours 1 C at 1.47 Å, 2 P at 1.74 Å
C ×1 at 0.0037 0.3895 0.7791; neighbours 2 P at 1.72 Å
C ×1 at 0.7785 0.3900 0.7802; neighbours 2 P at 1.72 Å
O ×1 at 0.4471 0.5180 0.8907; neighbours 1 O at 1.21 Å
O ×1 at 0.4476 0.3733 0.8908; neighbours 1 O at 1.21 Å
O ×1 at 0.1536 0.5869 0.1684; neighbours 1 O at 1.21 Å
O ×1 at 0.4213 0.9888 0.8310; neighbours 1 O at 1.21 Å
O ×1 at 0.4254 0.8442 0.8314; neighbours 1 O at 1.21 Å
O ×1 at 0.0088 0.5829 0.1685; neighbours 1 O at 1.21 Å
O ×1 at 0.4797 0.5542 0.1085; neighbours 1 O at 1.21 Å
O ×1 at 0.6246 0.5545 0.1085; neighbours 1 O at 1.21 Å
O ×1 at 0.8039 0.0669 0.6094; neighbours 1 P at 1.47 Å, 1 K at 2.60 Å
O ×1 at 0.8039 0.5441 0.6094; neighbours 1 P at 1.47 Å, 1 K at 2.60 Å
O ×1 at 0.8198 0.0537 0.1106; neighbours 1 P at 1.47 Å, 1 K at 2.59 Å
O ×1 at 0.9470 0.7090 0.8895; neighbours 1 P at 1.47 Å, 1 K at 2.59 Å
O ×1 at 0.9470 0.1792 0.8895; neighbours 1 P at 1.47 Å, 1 K at 2.59 Å
O ×1 at 0.2899 0.0539 0.1107; neighbours 1 P at 1.47 Å, 1 K at 2.59 Å
O ×1 at 0.9314 0.1962 0.3908; neighbours 1 P at 1.47 Å, 1 K at 2.60 Å
O ×1 at 0.4544 0.1964 0.3908; neighbours 1 P at 1.47 Å, 1 K at 2.60 Å
Volume 531.4 Å³ per formula unit, formation energy -207 kJ/mol

### Li2H2SeO5
Space group P2_1 (No. 4), 20 atoms in the conventional cell
Cell: a = 5.538 Å, b = 4.929 Å, c = 8.455 Å, β = 107.45 °
Li ×2 at 0.8174 0.4846 0.9969; neighbours 4 O at 1.90–1.97 Å
Li ×2 at 0.0569 0.4929 0.3986; neighbours 4 O at 1.92–1.96 Å
H ×2 at 0.4443 0.5736 0.3090; neighbours 1 O at 0.97 Å
H ×2 at 0.4793 0.6665 0.4852; neighbours 1 O at 0.97 Å
Se ×2 at 0.7819 0.9857 0.2066; neighbours 4 O at 1.62 Å
O ×2 at 0.4866 0.9056 0.1736; neighbours 1 Se at 1.62 Å, 1 Li at 1.90 Å
O ×2 at 0.9457 0.8655 0.3871; neighbours 1 Se at 1.63 Å, 2 Li at 1.92 Å
O ×2 at 0.8890 0.8568 0.0624; neighbours 1 Se at 1.64 Å, 2 Li at 1.92–1.94 Å
O ×2 at 0.8238 0.3147 0.2085; neighbours 1 Se at 1.64 Å, 2 Li at 1.94–1.97 Å
O ×2 at 0.4147 0.5145 0.4110; neighbours 2 H at 0.97 Å, 1 Li at 1.96 Å
Volume 110.1 Å³ per formula unit, formation energy -1459 kJ/mol

### Mg6HfWO8
Space group P4/mmm (No. 123), 16 atoms in the conventional cell
Cell: a = 4.342 Å, c = 8.616 Å
Hf ×1 at 0.0000 0.0000 0.5000; neighbours 6 O at 2.07–2.17 Å
Mg ×1 at 0.5000 0.5000 0.0000; neighbours 6 O at 2.16 Å
Mg ×1 at 0.5000 0.5000 0.5000; neighbours 6 O at 2.14–2.17 Å
Mg ×4 at 0.5000 0.0000 0.7632; neighbours 6 O at 2.04–2.27 Å
W ×1 at 0.0000 0.0000 0.0000; neighbours 6 O at 2.17–2.24 Å
O ×2 at 0.0000 0.0000 0.7401; neighbours 1 Hf at 2.07 Å, 4 Mg at 2.18 Å, 1 W at 2.24 Å
O ×2 at 0.5000 0.5000 0.7489; neighbours 6 Mg at 2.14–2.17 Å
O ×2 at 0.5000 0.0000 0.0000; neighbours 4 Mg at 2.04–2.17 Å, 2 W at 2.17 Å
O ×2 at 0.5000 0.0000 0.5000; neighbours 4 Mg at 2.17–2.27 Å, 2 Hf at 2.17 Å
Volume 162.4 Å³ per formula unit, formation energy -3658 kJ/mol
Same arrangement of atoms: Mg6ZnCoO8, SrMg6YO8, Mg6TiNbO8, LiMg6YO8

### MgTi6H4O14
Space group P1 (No. 1), 25 atoms in the conventional cell
Cell: a = 3.902 Å, b = 7.288 Å, c = 9.126 Å, α = 78.66 °, β = 89.63 °, γ = 89.15 °
Mg ×1 at 0.3054 0.2610 0.9298; neighbours 5 O at 1.95–2.13 Å
Ti ×1 at 0.7894 0.5117 0.7699; neighbours 6 O at 1.92–2.20 Å, 2 Ti at 2.80–2.83 Å
Ti ×1 at 0.2885 0.5183 0.2080; neighbours 6 O at 1.73–2.24 Å, 2 Ti at 2.87 Å
Ti ×1 at 0.7847 0.3300 0.4758; neighbours 6 O at 1.74–2.16 Å, 1 Ti at 2.90 Å
Ti ×1 at 0.2854 0.6714 0.5015; neighbours 6 O at 1.77–2.42 Å
Ti ×1 at 0.7960 0.2368 0.1813; neighbours 6 O at 1.92–2.11 Å, 3 Ti at 2.87–2.90 Å
Ti ×1 at 0.2772 0.7734 0.8151; neighbours 6 O at 1.90–2.12 Å, 2 Ti at 2.80–2.83 Å
H ×1 at 0.5927 0.8884 0.1973; neighbours 1 O at 0.99 Å
H ×1 at 0.9893 0.8846 0.2107; neighbours 1 O at 1.00 Å
H ×1 at 0.0189 0.9755 0.9569; neighbours 1 O at 0.97 Å
H ×1 at 0.9074 0.1383 0.7363; neighbours 1 O at 0.98 Å
O ×1 at 0.7966 0.3333 0.9559; neighbours 2 Ti at 1.92–2.04 Å, 2 Mg at 2.02–2.07 Å
O ×1 at 0.2823 0.6334 0.0235; neighbours 2 Ti at 1.73–1.97 Å
O ×1 at 0.7804 0.2489 0.6859; neighbours 1 H at 0.98 Å, 2 Ti at 1.89–2.20 Å
O ×1 at 0.2871 0.7517 0.3032; neighbours 2 Ti at 1.79–2.06 Å
O ×1 at 0.7989 0.1361 0.3917; neighbours 2 Ti at 1.74–1.92 Å
O ×1 at 0.2778 0.8542 0.6037; neighbours 2 Ti at 1.77–1.90 Å
O ×1 at 0.7977 0.9563 0.1533; neighbours 2 H at 0.99 Å, 1 Ti at 2.11 Å
O ×1 at 0.2077 0.0146 0.8880; neighbours 1 H at 0.97 Å, 1 Mg at 1.95 Å, 1 Ti at 2.01 Å
O ×1 at 0.7779 0.7609 0.8180; neighbours 3 Ti at 1.95 Å
O ×1 at 0.2962 0.2505 0.1567; neighbours 3 Ti at 1.96–2.09 Å, 1 Mg at 2.06 Å
O ×1 at 0.7858 0.5973 0.5446; neighbours 4 Ti at 2.03–2.16 Å
O ×1 at 0.2893 0.3995 0.4537; neighbours 4 Ti at 1.99–2.24 Å
O ×1 at 0.7891 0.4816 0.2542; neighbours 4 Ti at 2.00–2.11 Å
O ×1 at 0.2907 0.5053 0.7580; neighbours 4 Ti at 1.95–2.42 Å, 1 Mg at 2.13 Å
Volume 254.5 Å³ per formula unit, formation energy -6381 kJ/mol

### SmNi2Cd20
Space group Fd-3m (No. 227), 184 atoms in the conventional cell, origin choice 2
Cell: a = 15.426 Å
Sm ×8 at 0.8750 0.8750 0.3750; neighbours 16 Cd at 3.34–3.39 Å
Cd ×96 at 0.1757 0.8098 0.8098; neighbours 10 Cd at 2.84–3.28 Å, 1 Ni at 3.01 Å, 1 Sm at 3.39 Å
Cd ×48 at 0.8750 0.8750 0.7383; neighbours 2 Ni at 2.73 Å, 10 Cd at 2.90–3.05 Å
Cd ×16 at 0.5000 0.7500 0.7500; neighbours 12 Cd at 3.28 Å, 2 Sm at 3.34 Å
Ni ×16 at 0.5000 0.2500 0.7500; neighbours 12 Cd at 2.73–3.01 Å
Volume 458.8 Å³ per formula unit, formation energy -269 kJ/mol
Same arrangement of atoms: PrNi2Cd20, URu2Zn20, UFe2Zn20, ZrNi2Zn20

### NiPO4
Space group P1 (No. 1), 36 atoms in the conventional cell
Cell: a = 6.932 Å, b = 7.262 Å, c = 9.100 Å, α = 90.06 °, β = 91.10 °, γ = 118.24 °
Ni ×1 at 0.0605 0.5969 0.0364; neighbours 5 O at 1.80–2.13 Å
Ni ×1 at 0.3986 0.4784 0.0311; neighbours 5 O at 1.81–1.97 Å
Ni ×1 at 0.5160 0.9346 0.0271; neighbours 5 O at 1.92–2.23 Å
Ni ×1 at 0.5822 0.0624 0.5311; neighbours 5 O at 1.94–2.23 Å
Ni ×1 at 0.4630 0.4012 0.5360; neighbours 5 O at 1.79–2.15 Å
Ni ×1 at 0.9277 0.5461 0.5263; neighbours 5 O at 1.81–2.20 Å
P ×1 at 0.0192 0.0047 0.9935; neighbours 4 O at 1.52–1.56 Å
P ×1 at 0.6661 0.3296 0.2243; neighbours 4 O at 1.48–1.60 Å
P ×1 at 0.6627 0.3425 0.8403; neighbours 4 O at 1.48–1.60 Å
P ×1 at 0.3267 0.6642 0.7224; neighbours 4 O at 1.49–1.59 Å
P ×1 at 0.3289 0.6606 0.3382; neighbours 4 O at 1.49–1.64 Å
P ×1 at 0.0170 0.0014 0.4902; neighbours 4 O at 1.51–1.56 Å
O ×1 at 0.5388 0.8405 0.3893; neighbours 1 P at 1.49 Å, 1 Ni at 1.97 Å
O ×1 at 0.0974 0.5099 0.6680; neighbours 1 P at 1.52 Å, 1 Ni at 1.83 Å
O ×1 at 0.3041 0.4488 0.3924; neighbours 1 P at 1.55 Å, 1 Ni at 1.83 Å
O ×1 at 0.1298 0.6842 0.3745; neighbours 1 P at 1.51 Å, 1 Ni at 1.90 Å
O ×1 at 0.1528 0.8882 0.0342; neighbours 1 P at 1.56 Å, 1 Ni at 1.90 Å
O ×1 at 0.9947 0.0080 0.8229; neighbours 1 P at 1.56 Å
O ×1 at 0.9090 0.7817 0.5629; neighbours 1 P at 1.56 Å, 1 Ni at 1.81 Å
O ×1 at 0.8559 0.5521 0.8926; neighbours 1 P at 1.54 Å, 1 Ni at 1.82 Å
O ×1 at 0.8975 0.4031 0.1680; neighbours 1 P at 1.53 Å, 1 Ni at 1.80 Å
O ×1 at 0.5869 0.4823 0.1732; neighbours 1 P at 1.52 Å, 1 Ni at 1.81 Å
O ×1 at 0.6833 0.3514 0.3991; neighbours 1 P at 1.60 Å, 3 Ni at 1.97–2.23 Å
O ×1 at 0.9771 0.9770 0.3211; neighbours 1 P at 1.55 Å
O ×1 at 0.6526 0.3420 0.6644; neighbours 1 P at 1.60 Å, 3 Ni at 1.94–2.21 Å
O ×1 at 0.8965 0.1209 0.5303; neighbours 1 P at 1.51 Å, 1 Ni at 2.01 Å
O ×1 at 0.3214 0.6489 0.1583; neighbours 1 P at 1.64 Å, 3 Ni at 1.95–2.23 Å
O ×1 at 0.4466 0.3350 0.8861; neighbours 1 P at 1.54 Å, 1 Ni at 1.81 Å
O ×1 at 0.7757 0.8786 0.0273; neighbours 1 P at 1.53 Å, 1 Ni at 2.02 Å
O ×1 at 0.5202 0.1054 0.1898; neighbours 1 P at 1.48 Å, 1 Ni at 1.92 Å
O ×1 at 0.6828 0.1578 0.8906; neighbours 1 P at 1.48 Å, 1 Ni at 1.95 Å
O ×1 at 0.2632 0.1091 0.5275; neighbours 1 P at 1.53 Å, 1 Ni at 1.91 Å
O ×1 at 0.4017 0.8872 0.6866; neighbours 1 P at 1.49 Å, 1 Ni at 1.94 Å
O ×1 at 0.4911 0.5956 0.6679; neighbours 1 P at 1.53 Å, 1 Ni at 1.79 Å
O ×1 at 0.3235 0.6477 0.8965; neighbours 1 P at 1.59 Å, 3 Ni at 1.97–2.20 Å
O ×1 at 0.1290 0.2221 0.0614; neighbours 1 P at 1.52 Å, 1 Ni at 1.94 Å
Volume 67.2 Å³ per formula unit, formation energy -953 kJ/mol

---

# Crystal structure (±3 kJ/mol per atom)

BaCuDyFeO5
Space group P4mm (No. 99), 9 atoms in the conventional cell
Cell: a = 3.860 Å, c = 7.678 Å
Ba ×1 at 0.0000 0.0000 0.7364
Dy ×1 at 0.0000 0.0000 0.2043
Fe ×1 at 0.5000 0.5000 0.4518
Cu ×1 at 0.5000 0.5000 0.9941
O ×2 at 0.0000 0.5000 0.0197
O ×2 at 0.0000 0.5000 0.3854
O ×1 at 0.5000 0.5000 0.6911
Volume 114.4 Å³ per formula unit, formation energy -2159 kJ/mol